# Crystal structures (calculated, machine-learned potential, ±5 kJ/mol per atom)

### Bi3BO6
Space group P2_1/c (No. 14), 40 atoms in the conventional cell
Cell: a = 4.659 Å, b = 13.098 Å, c = 10.374 Å, β = 116.08 °
Bi ×4 at 0.1707 0.0975 0.7248; neighbours 5 O at 2.09–2.63 Å
Bi ×4 at 0.3636 0.1323 0.4078; neighbours 5 O at 2.07–2.73 Å
Bi ×4 at 0.0078 0.1260 0.0484; neighbours 6 O at 2.16–2.73 Å
B ×4 at 0.6179 0.2356 0.2116; neighbours 4 O at 1.46–1.53 Å
O ×4 at 0.9570 0.0338 0.8672; neighbours 3 Bi at 2.16–2.27 Å
O ×4 at 0.7874 0.0573 0.5307; neighbours 3 Bi at 2.07–2.73 Å
O ×4 at 0.5366 0.1282 0.1682; neighbours 1 B at 1.48 Å, 1 Bi at 2.22 Å
O ×4 at 0.3570 0.2032 0.5915; neighbours 1 B at 1.53 Å, 3 Bi at 2.13–2.69 Å
O ×4 at 0.5937 0.2431 0.8485; neighbours 1 B at 1.50 Å, 3 Bi at 2.18–2.63 Å
O ×4 at 0.9360 0.2636 0.2298; neighbours 1 B at 1.46 Å, 3 Bi at 2.14–2.73 Å
Volume 142.1 Å³ per formula unit, formation energy -1455 kJ/mol

### ZnC2N2S2
Space group P-1 (No. 2), 28 atoms in the conventional cell
Cell: a = 7.550 Å, b = 7.835 Å, c = 10.434 Å, α = 74.44 °, β = 70.37 °, γ = 87.65 °
Zn ×2 at 0.6822 0.3998 0.8277; neighbours 4 N at 1.95 Å
Zn ×2 at 0.7803 0.0598 0.3157; neighbours 4 S at 2.36 Å
C ×2 at 0.5638 0.1089 0.1133; neighbours 1 N at 1.16 Å, 1 S at 1.65 Å
C ×2 at 0.8684 0.7105 0.8810; neighbours 1 N at 1.16 Å, 1 S at 1.65 Å
C ×2 at 0.0056 0.2587 0.6112; neighbours 1 N at 1.16 Å, 1 S at 1.65 Å
C ×2 at 0.6092 0.4201 0.3068; neighbours 1 N at 1.16 Å, 1 S at 1.65 Å
S ×2 at 0.7317 0.3110 0.4041; neighbours 1 C at 1.65 Å, 1 Zn at 2.36 Å
S ×2 at 0.8253 0.8266 0.4973; neighbours 1 C at 1.65 Å, 1 Zn at 2.36 Å
S ×2 at 0.0346 0.1170 0.1003; neighbours 1 C at 1.65 Å, 1 Zn at 2.36 Å
S ×2 at 0.5191 0.9648 0.2698; neighbours 1 C at 1.65 Å, 1 Zn at 2.37 Å
N ×2 at 0.8840 0.3197 0.6853; neighbours 1 C at 1.16 Å, 1 Zn at 1.95 Å
N ×2 at 0.4787 0.4991 0.7592; neighbours 1 C at 1.16 Å, 1 Zn at 1.95 Å
N ×2 at 0.2044 0.4111 0.1287; neighbours 1 C at 1.16 Å, 1 Zn at 1.96 Å
N ×2 at 0.4074 0.7916 0.9975; neighbours 1 C at 1.16 Å, 1 Zn at 1.96 Å
Volume 139.8 Å³ per formula unit, formation energy 3 kJ/mol

### HoAlO3
Space group Pnma (No. 62), 20 atoms in the conventional cell
Cell: a = 5.305 Å, b = 7.339 Å, c = 5.156 Å
Ho ×4 at 0.4466 0.2500 0.0123; neighbours 10 O at 2.24–3.09 Å
Al ×4 at 0.5000 0.0000 0.5000; neighbours 6 O at 1.89–1.91 Å
O ×8 at 0.7943 0.9557 0.7051; neighbours 2 Al at 1.90 Å, 3 Ho at 2.27–2.56 Å
O ×4 at 0.9780 0.7500 0.0841; neighbours 2 Al at 1.89 Å, 4 Ho at 2.24–3.09 Å
Volume 50.2 Å³ per formula unit, formation energy -1814 kJ/mol

### Ca2P2O7
Space group P4_1 (No. 76), 88 atoms in the conventional cell
Cell: a = 6.653 Å, c = 24.046 Å
Ca ×4 at 0.6389 0.8963 0.6352; neighbours 7 O at 2.29–2.69 Å
Ca ×4 at 0.2122 0.2656 0.6382; neighbours 7 O at 2.35–2.77 Å
Ca ×4 at 0.8430 0.4561 0.7422; neighbours 9 O at 2.33–2.82 Å
Ca ×4 at 0.8636 0.7672 0.5000; neighbours 9 O at 2.36–3.14 Å
P ×4 at 0.7154 0.3547 0.6206; neighbours 4 O at 1.50–1.61 Å
P ×4 at 0.9562 0.2843 0.5184; neighbours 4 O at 1.51–1.62 Å
P ×4 at 0.1340 0.7455 0.6245; neighbours 4 O at 1.51–1.61 Å
P ×4 at 0.3794 0.6907 0.5235; neighbours 4 O at 1.49–1.62 Å
O ×4 at 0.8548 0.2282 0.6570; neighbours 1 P at 1.53 Å, 3 Ca at 2.43–2.69 Å
O ×4 at 0.5396 0.2257 0.6014; neighbours 1 P at 1.52 Å, 3 Ca at 2.37–2.72 Å
O ×4 at 0.6579 0.5494 0.6474; neighbours 1 P at 1.50 Å, 2 Ca at 2.33–2.66 Å
O ×4 at 0.8436 0.4139 0.5664; neighbours 2 P at 1.61–1.62 Å, 1 Ca at 2.84 Å
O ×4 at 0.9815 0.4451 0.4747; neighbours 1 P at 1.51 Å, 2 Ca at 2.29–2.36 Å
O ×4 at 0.8162 0.1196 0.4990; neighbours 1 P at 1.51 Å, 2 Ca at 2.37–2.41 Å
O ×4 at 0.9498 0.8229 0.5952; neighbours 1 P at 1.51 Å, 2 Ca at 2.33–2.39 Å
O ×4 at 0.1493 0.2083 0.5435; neighbours 1 P at 1.51 Å, 2 Ca at 2.35–2.41 Å
O ×4 at 0.1017 0.5897 0.6696; neighbours 1 P at 1.51 Å, 3 Ca at 2.40–2.80 Å
O ×4 at 0.4605 0.1591 0.0426; neighbours 1 P at 1.53 Å, 3 Ca at 2.35–2.49 Å
O ×4 at 0.7729 0.2001 0.9872; neighbours 1 P at 1.52 Å, 3 Ca at 2.40–2.82 Å
O ×4 at 0.5291 0.4943 0.9998; neighbours 1 P at 1.49 Å, 2 Ca at 2.33–3.14 Å
O ×4 at 0.7375 0.3797 0.0795; neighbours 2 P at 1.61 Å, 1 Ca at 2.77 Å
O ×4 at 0.7342 0.0859 0.1471; neighbours 1 P at 1.52 Å, 3 Ca at 2.38–2.51 Å
Volume 133.0 Å³ per formula unit, formation energy -3328 kJ/mol

### Fe3VSb2P6O24
Space group R3 (No. 146), 108 atoms in the conventional cell
Cell: a = 8.536 Å, c = 22.130 Å
V ×3 at 0.3333 0.6667 0.8127; neighbours 6 O at 1.98–2.00 Å
Fe ×3 at 0.6667 0.3333 0.9801; neighbours 6 O at 1.98–2.01 Å
Fe ×3 at 0.0000 0.0000 0.8447; neighbours 6 O at 1.87–2.14 Å
Fe ×3 at 0.6667 0.3333 0.6779; neighbours 6 O at 1.87–2.14 Å
Sb ×3 at 0.0000 0.0000 0.9816; neighbours 3 O at 2.05 Å
Sb ×3 at 0.6667 0.3333 0.8154; neighbours 3 O at 2.05 Å
P ×9 at 0.6248 0.6674 0.9181; neighbours 4 O at 1.50–1.59 Å
P ×9 at 0.2919 0.2906 0.7514; neighbours 4 O at 1.50–1.59 Å
O ×9 at 0.3030 0.8487 0.9756; neighbours 1 P at 1.52 Å, 1 Fe at 1.87 Å
O ×9 at 0.8208 0.8431 0.9161; neighbours 1 P at 1.59 Å, 1 Sb at 2.05 Å, 1 Fe at 2.14 Å
O ×9 at 0.5272 0.6623 0.8609; neighbours 1 P at 1.50 Å, 1 V at 1.98 Å
O ×9 at 0.6508 0.5051 0.9214; neighbours 1 P at 1.51 Å, 1 Fe at 2.01 Å
O ×9 at 0.2120 0.1820 0.8089; neighbours 1 P at 1.52 Å, 1 Fe at 1.87 Å
O ×9 at 0.3197 0.4797 0.7551; neighbours 1 P at 1.51 Å, 1 V at 2.00 Å
O ×9 at 0.4870 0.3094 0.7495; neighbours 1 P at 1.59 Å, 1 Sb at 2.05 Å, 1 Fe at 2.14 Å
O ×9 at 0.8006 0.9941 0.6943; neighbours 1 P at 1.50 Å, 1 Fe at 1.98 Å
Volume 465.5 Å³ per formula unit, formation energy -7678 kJ/mol

### Ba2HgPb
Space group Fm-3m (No. 225), 16 atoms in the conventional cell
Cell: a = 8.354 Å
Ba ×8 at 0.7500 0.7500 0.2500; neighbours 4 Pb at 3.62 Å, 4 Hg at 3.62 Å, 6 Ba at 4.18 Å
Hg ×4 at 0.0000 0.5000 0.0000; neighbours 8 Ba at 3.62 Å
Pb ×4 at 0.0000 0.0000 0.0000; neighbours 8 Ba at 3.62 Å
Volume 145.7 Å³ per formula unit, formation energy -282 kJ/mol

### NaBaCeNbO6
Space group Pnnn (No. 48), 40 atoms in the conventional cell, origin choice 2
Cell: a = 8.296 Å, b = 8.329 Å, c = 8.338 Å
Ba ×2 at 0.7500 0.7500 0.7500; neighbours 12 O at 2.81–3.07 Å
Ba ×2 at 0.2500 0.7500 0.2500; neighbours 12 O at 2.68–3.31 Å
Na ×2 at 0.7500 0.2500 0.2500; neighbours 4 O at 2.57 Å
Na ×2 at 0.2500 0.2500 0.7500; neighbours 8 O at 2.60–3.03 Å
Ce ×4 at 0.5000 0.5000 0.5000; neighbours 6 O at 2.22–2.24 Å
Nb ×4 at 0.0000 0.0000 0.0000; neighbours 6 O at 1.99 Å
O ×8 at 0.7646 0.9564 0.0166; neighbours 1 Nb at 1.99 Å, 1 Ce at 2.23 Å, 1 Na at 2.60 Å, 2 Ba at 2.81–3.31 Å
O ×8 at 0.0411 0.7648 0.9775; neighbours 1 Nb at 2.00 Å, 1 Ce at 2.24 Å, 1 Na at 2.57 Å, 2 Ba at 2.86–3.07 Å
O ×8 at 0.9713 0.0156 0.7638; neighbours 1 Nb at 1.99 Å, 1 Ce at 2.22 Å, 2 Ba at 2.68–2.88 Å, 1 Na at 3.03 Å
Volume 144.0 Å³ per formula unit, formation energy -2992 kJ/mol

### MoWTeSe2S
Space group P3m1 (No. 156), 12 atoms in the conventional cell
Cell: a = 3.299 Å, c = 35.349 Å
Te ×1 at 0.3333 0.6667 0.4117; neighbours 3 W at 2.69 Å, 6 Te at 3.30 Å
Te ×1 at 0.3333 0.6667 0.5189; neighbours 3 W at 2.69 Å, 6 Te at 3.30 Å
Mo ×1 at 0.0000 0.0000 0.1015; neighbours 6 Se at 2.52 Å
Mo ×1 at 0.3333 0.6667 0.6580; neighbours 6 Se at 2.52 Å
W ×1 at 0.0000 0.0000 0.4653; neighbours 6 Te at 2.69 Å, 6 W at 3.30 Å
W ×1 at 0.3333 0.6667 0.2782; neighbours 6 S at 2.44 Å
Se ×1 at 0.0000 0.0000 0.7049; neighbours 3 Mo at 2.52 Å
Se ×1 at 0.3333 0.6667 0.0546; neighbours 3 Mo at 2.52 Å
Se ×1 at 0.3333 0.6667 0.1483; neighbours 3 Mo at 2.52 Å
Se ×1 at 0.0000 0.0000 0.6111; neighbours 3 Mo at 2.53 Å
S ×1 at 0.0000 0.0000 0.3212; neighbours 3 W at 2.44 Å
S ×1 at 0.0000 0.0000 0.2351; neighbours 3 W at 2.44 Å
Volume 166.6 Å³ per formula unit, formation energy -332 kJ/mol